Reactions of solids, 0 K (computed)

Li2Te + ZnI2 -> 2 LiI + ZnTe   -1.00 ± 0.18 eV
2 KI + BaTe -> K2Te + BaI2   1.14 ± 0.18 eV
3 SrF2 + 2 NdCl3 -> 3 SrCl2 + 2 NdF3   -1.45 ± 0.12 eV
Na2O + MgSe -> Na2Se + MgO   -2.73 ± 0.15 eV
4 LiF + ZrO2 -> 2 Li2O + ZrF4   4.75 ± 0.18 eV
6 Ag2O + Hf3N4 -> 4 Ag3N + 3 HfO2   -7.18 ± 0.9 eV

* * *

4 GaCl3 + 3 ZrF4 -> 4 GaF3 + 3 ZrCl4   339 ± 20 kJ/mol
Li2Se + CdBr2 -> 2 LiBr + CdSe   -109 ± 17 kJ/mol
2 CaO + HfBr4 -> 2 CaBr2 + HfO2   -487 ± 14 kJ/mol
2 CaO + HfSe2 -> 2 CaSe + HfO2   -300 ± 20 kJ/mol
3 ZnS + 2 LuI3 -> 3 ZnI2 + Lu2S3   -58 ± 30 kJ/mol
4 AgCl + HfS2 -> 2 Ag2S + HfCl4   -38 ± 20 kJ/mol
3 MgTe + Al2S3 -> 3 MgS + Al2Te3   -23 ± 30 kJ/mol
CaS + ZnSe -> CaSe + ZnS   5 ± 12 kJ/mol
Cd3N2 + 2 GdBr3 -> 3 CdBr2 + 2 GdN   -198 ± 40 kJ/mol
Na2Se + 2 AgBr -> 2 NaBr + Ag2Se   -197 ± 20 kJ/mol

* * *

2 Y2O3 + 3 ZrSe2 -> 2 Y2Se3 + 3 ZrO2
Formation energies (eV): Y2O3 -19.940; ZrSe2 -4.563; Y2Se3 -10.983; ZrO2 -11.399.
ΔE = 2×(-10.983) + 3×(-11.399) − 2×(-19.940) − 3×(-4.563) ≈ -2.59 ± 0.6 eV

3 BeTe + 2 LuN -> Be3N2 + Lu2Te3
Formation energies (eV): BeTe -1.117; LuN -4.007; Be3N2 -6.229; Lu2Te3 -7.888.
ΔE = 1×(-6.229) + 1×(-7.888) − 3×(-1.117) − 2×(-4.007) ≈ -2.75 ± 0.3 eV

3 Na2Te + 2 Ag3N -> 2 Na3N + 3 Ag2Te
Formation energies (eV): Na2Te -3.332; Ag3N 3.303; Na3N 0.818; Ag2Te -0.341.
ΔE = 2×(0.818) + 3×(-0.341) − 3×(-3.332) − 2×(3.303) ≈ 4.00 ± 0.6 eV

2 LiCl + CaBr2 -> 2 LiBr + CaCl2
Formation energies (eV): LiCl -4.25; CaBr2 -6.96; LiBr -3.57; CaCl2 -8.30.
ΔE = 2×(-3.57) + 1×(-8.30) − 2×(-4.25) − 1×(-6.96) = 0.02 ± 0.05 eV

2 GaCl3 + La2Se3 -> Ga2Se3 + 2 LaCl3
Formation energies (eV): GaCl3 -5.41; La2Se3 -11.52; Ga2Se3 -3.71; LaCl3 -11.15.
ΔE = 1×(-3.71) + 2×(-11.15) − 2×(-5.41) − 1×(-11.52) = -3.67 ± 0.4 eV

4 LuI3 + 3 HfBr4 -> 4 LuBr3 + 3 HfI4
Formation energies (eV): LuI3 -5.78; HfBr4 -7.34; LuBr3 -7.96; HfI4 -5.14.
ΔE = 4×(-7.96) + 3×(-5.14) − 4×(-5.78) − 3×(-7.34) = -2.12 ± 0.2 eV

* * *

Li2S + CaSe -> Li2Se + CaS   -2 ± 14 kJ/mol
2 CdBr2 + ZrI4 -> 2 CdI2 + ZrBr4   1 ± 8 kJ/mol
3 RbCl + LuI3 -> 3 RbI + LuCl3   -88 ± 7 kJ/mol
3 CaO + 2 GaF3 -> 3 CaF2 + Ga2O3   -621 ± 20 kJ/mol